## Bond lengths by coordination number (calculated, from a machine-learned potential)

bond  neighbours  average length, median (Å)  average length, middle 80% (Å)  crystals  example
U–F   6           2.07                        1.99–2.31                       11        UF6
U–F   7           2.18                        2.14–2.23                       5         CsU2F9
U–F   8           2.28                        2.14–2.31                       14        UF5
U–F   9           2.33                        2.28–2.38                       23        Na3FeU6F30

| bond | neighbours | average length, median (Å) | average length, middle 80% (Å) | crystals | example |
| --- | --- | --- | --- | --- | --- |
| U(V)–F | 6 | 2.07 | 2.06–2.12 | 4 | AgUF6 |